Crystal structures (calculated, ±1.2 kcal/mol per atom)

### SnS16Cl4O2
Space group P2_1/c (No. 14), 92 atoms in the conventional cell
Cell: a = 8.171 Å, b = 13.250 Å, c = 21.930 Å, β = 110.08 °
Sn ×4 at 0.0180 0.1308 0.7037
S ×4 at 0.6065 0.7852 0.0402
S ×4 at 0.7300 0.0499 0.4888
S ×4 at 0.4309 0.4771 0.7654
S ×4 at 0.3724 0.7956 0.6360
S ×4 at 0.1326 0.9456 0.8205
S ×4 at 0.0056 0.9635 0.8925
S ×4 at 0.4043 0.9107 0.8746
S ×4 at 0.1667 0.8521 0.5609
S ×4 at 0.7646 0.9061 0.4589
S ×4 at 0.0038 0.3862 0.4064
S ×4 at 0.5262 0.0439 0.8758
S ×4 at 0.6185 0.1274 0.2808
S ×4 at 0.4195 0.6079 0.5333
S ×4 at 0.4200 0.1136 0.6981
S ×4 at 0.7915 0.8524 0.0092
S ×4 at 0.5382 0.6413 0.8931
Cl ×4 at 0.2024 0.2606 0.7612
Cl ×4 at 0.0994 0.7702 0.3922
Cl ×4 at 0.2079 0.6750 0.7547
Cl ×4 at 0.1029 0.4759 0.8393
O ×4 at 0.7666 0.5760 0.8238
O ×4 at 0.8539 0.9480 0.2019
Volume 557.5 Å³ per formula unit, formation energy -186 kcal/mol

---

### W2FeB2
Space group P4/mbm (No. 127), 10 atoms in the conventional cell
Cell: a = 5.753 Å, c = 3.156 Å
Fe ×2 at 0.0000 0.0000 0.0000
B ×4 at 0.8875 0.3875 0.0000
W ×4 at 0.1783 0.3217 0.5000
Volume 52.2 Å³ per formula unit, formation energy -40 kcal/mol

---

### Ca2YVO5
Space group Ima2 (No. 46), 36 atoms in the conventional cell
Cell: a = 16.253 Å, b = 5.538 Å, c = 5.300 Å
Ca ×8 at 0.9018 0.0251 0.0055
Y ×4 at 0.7500 0.5383 0.9707
V ×4 at 0.0000 0.0000 0.5177
O ×4 at 0.7500 0.5730 0.5485
O ×8 at 0.8727 0.0672 0.5341
O ×8 at 0.5149 0.7520 0.2654
Volume 119.2 Å³ per formula unit, formation energy -660 kcal/mol

---

### HfAu2
Space group I4/mmm (No. 139), 6 atoms in the conventional cell
Cell: a = 3.523 Å, c = 8.624 Å
Hf ×2 at 0.0000 0.0000 0.0000
Au ×4 at 0.0000 0.0000 0.6679
Volume 53.5 Å³ per formula unit, formation energy -41 kcal/mol